# Crystal structures (calculated, ±0.03 eV/atom)

Co3P6O20
Space group C222_1 (No. 20), 116 atoms in the conventional cell
Cell: a = 9.816 Å, b = 12.877 Å, c = 12.043 Å
Co ×4; neighbours 6 O at 1.83–1.88 Å
Co ×4; neighbours 4 O at 1.82–1.84 Å
Co ×4; neighbours 6 O at 1.95–1.98 Å
P ×8; neighbours 4 O at 1.49–1.61 Å
P ×8; neighbours 4 O at 1.48–1.59 Å
P ×8; neighbours 4 O at 1.49–1.62 Å
O ×8; neighbours 2 P at 1.59–1.61 Å
O ×8; neighbours 1 P at 1.49 Å, 1 Co at 1.98 Å
O ×8; neighbours 1 P at 1.49 Å, 1 Co at 1.95 Å
O ×8; neighbours 1 P at 1.51 Å, 1 Co at 1.86 Å
O ×8; neighbours 1 P at 1.52 Å, 1 Co at 1.82 Å
O ×8; neighbours 1 P at 1.53 Å, 1 Co at 1.84 Å
O ×8; neighbours 1 P at 1.48 Å, 1 Co at 1.95 Å
O ×8; neighbours 1 P at 1.52 Å, 1 Co at 1.88 Å
O ×8; neighbours 2 P at 1.57–1.62 Å
O ×8; neighbours 1 P at 1.51 Å, 1 Co at 1.83 Å
Volume 380.5 Å³ per formula unit, formation energy -1.999 eV/atom

Co2PO5
Space group Imma (No. 74), 32 atoms in the conventional cell
Cell: a = 5.289 Å, b = 5.351 Å, c = 12.143 Å
Co ×4; neighbours 6 O at 1.92–2.05 Å
Co ×4; neighbours 6 O at 2.02–2.12 Å
P ×4; neighbours 4 O at 1.53 Å
O ×8; neighbours 1 P at 1.54 Å, 2 Co at 2.05 Å
O ×8; neighbours 1 P at 1.53 Å, 2 Co at 2.02 Å
O ×4; neighbours 4 Co at 1.92–2.12 Å
Volume 85.9 Å³ per formula unit, formation energy -1.825 eV/atom


# Crystal structures (±0.7 kcal/mol per atom)

Co2P2O7
Space group P2_1/c (No. 14), 44 atoms in the conventional cell
Cell: a = 6.985 Å, b = 8.326 Å, c = 8.981 Å, β = 113.66 °
Co ×4 at 0.3016 0.9415 0.6764; neighbours 5 O at 1.96–2.11 Å
Co ×4 at 0.7672 0.4290 0.3915; neighbours 6 O at 2.06–2.15 Å
P ×4 at 0.4676 0.2746 0.0324; neighbours 4 O at 1.52–1.58 Å
P ×4 at 0.0590 0.2685 0.7418; neighbours 4 O at 1.49–1.60 Å
O ×4 at 0.4456 0.1126 0.1027; neighbours 1 P at 1.52 Å, 2 Co at 2.11–2.15 Å
O ×4 at 0.5191 0.4098 0.1560; neighbours 1 P at 1.52 Å, 2 Co at 2.02–2.14 Å
O ×4 at 0.1128 0.1110 0.6888; neighbours 1 P at 1.49 Å, 1 Co at 1.96 Å
O ×4 at 0.0227 0.4028 0.6186; neighbours 1 P at 1.52 Å, 2 Co at 2.06–2.11 Å
O ×4 at 0.2498 0.1698 0.4005; neighbours 2 P at 1.58–1.60 Å
O ×4 at 0.6207 0.2354 0.4506; neighbours 1 P at 1.52 Å, 2 Co at 2.07–2.09 Å
O ×4 at 0.8796 0.2410 0.2968; neighbours 1 P at 1.52 Å, 2 Co at 2.05–2.08 Å
Volume 119.6 Å³ per formula unit, formation energy -549 kcal/mol

CoP2O7
Space group C2/c (No. 15), 80 atoms in the conventional cell
Cell: a = 9.181 Å, b = 7.799 Å, c = 12.600 Å, β = 109.86 °
Co ×8 at 0.6489 0.7714 0.1456; neighbours 6 O at 1.84–1.89 Å
P ×8 at 0.6635 0.4121 0.8638; neighbours 4 O at 1.51–1.59 Å
P ×8 at 0.3759 0.0442 0.0733; neighbours 4 O at 1.51–1.58 Å
O ×8 at 0.7050 0.0993 0.0157; neighbours 2 P at 1.58 Å
O ×8 at 0.2762 0.0878 0.1434; neighbours 1 P at 1.51 Å, 1 Co at 1.85 Å
O ×8 at 0.4004 0.2018 0.0076; neighbours 1 P at 1.54 Å, 1 Co at 1.84 Å
O ×8 at 0.8002 0.7611 0.7008; neighbours 1 P at 1.53 Å, 1 Co at 1.85 Å
O ×8 at 0.4737 0.9644 0.3523; neighbours 1 P at 1.51 Å, 1 Co at 1.89 Å
O ×8 at 0.0096 0.1069 0.3811; neighbours 1 P at 1.51 Å, 1 Co at 1.88 Å
O ×8 at 0.8243 0.9092 0.1805; neighbours 1 P at 1.52 Å, 1 Co at 1.86 Å
Volume 106.1 Å³ per formula unit, formation energy -430 kcal/mol

Co3P4O14
Space group P-1 (No. 2), 21 atoms in the conventional cell
Cell: a = 5.705 Å, b = 6.657 Å, c = 7.301 Å, α = 74.64 °, β = 73.83 °, γ = 72.45 °
Co ×2 at 0.2479 0.4555 0.3380; neighbours 5 O at 1.88–2.10 Å
Co ×1 at 0.0000 0.0000 0.0000; neighbours 4 O at 1.97–2.06 Å
P ×2 at 0.2060 0.7136 0.6735; neighbours 4 O at 1.48–1.59 Å
P ×2 at 0.6212 0.6970 0.0647; neighbours 4 O at 1.49–1.60 Å
O ×2 at 0.3452 0.7008 0.1745; neighbours 1 P at 1.55 Å, 1 Co at 1.88 Å
O ×2 at 0.7302 0.8462 0.1155; neighbours 1 P at 1.49 Å, 1 Co at 1.97 Å
O ×2 at 0.7793 0.4564 0.1276; neighbours 2 P at 1.59 Å
O ×2 at 0.0686 0.6227 0.5665; neighbours 1 P at 1.57 Å, 2 Co at 1.92–2.10 Å
O ×2 at 0.4723 0.6945 0.5508; neighbours 1 P at 1.52 Å, 1 Co at 1.88 Å
O ×2 at 0.6425 0.7205 0.8497; neighbours 1 P at 1.51 Å, 1 Co at 1.89 Å
O ×2 at 0.9342 0.0791 0.2677; neighbours 1 P at 1.48 Å, 1 Co at 2.06 Å
Volume 248.9 Å³ per formula unit, formation energy -968 kcal/mol